Crystal structures (computed, machine-learned potential, ±0.05 eV per atom)

Ba2LaFe3O9
Space group P-3m1 (No. 164), 15 atoms in the conventional cell
Cell: a = 5.533 Å, c = 6.757 Å
Ba ×2 at 0.6667 0.3333 0.8371; neighbours 12 O at 2.77–2.83 Å
La ×1 at 0.0000 0.0000 0.5000; neighbours 12 O at 2.67–2.77 Å
Fe ×1 at 0.0000 0.0000 0.0000; neighbours 6 O at 1.97 Å
Fe ×2 at 0.6667 0.3333 0.3333; neighbours 6 O at 1.94 Å
O ×6 at 0.6745 0.8372 0.8212; neighbours 2 Fe at 1.94–1.97 Å, 1 La at 2.67 Å, 3 Ba at 2.77–2.83 Å
O ×3 at 0.0000 0.5000 0.5000; neighbours 2 Fe at 1.95 Å, 2 La at 2.77 Å, 2 Ba at 2.78 Å
Volume 179.1 Å³ per formula unit, formation energy -36.30 eV per formula unit

La14Au51
Space group P-6 (No. 174), 65 atoms in the conventional cell
Cell: a = 12.798 Å, c = 9.371 Å
La ×3 at 0.8002 0.9941 0.0000; neighbours 14 Au at 3.11–3.37 Å, 3 La at 4.04–4.37 Å
La ×3 at 0.8624 0.3365 0.0000; neighbours 14 Au at 3.10–3.34 Å, 3 La at 4.04–4.30 Å
La ×3 at 0.4464 0.4012 0.5000; neighbours 15 Au at 3.11–3.91 Å, 5 La at 4.41–5.15 Å
La ×3 at 0.2167 0.9512 0.5000; neighbours 16 Au at 2.97–4.18 Å, 3 La at 4.41–4.99 Å
La ×2 at 0.3333 0.6667 0.1979; neighbours 15 Au at 3.11–3.34 Å, 4 La at 3.71–5.15 Å
Au ×6 at 0.8254 0.0448 0.3473; neighbours 7 Au at 2.78–3.03 Å, 4 La at 3.18–3.30 Å
Au ×6 at 0.8335 0.2821 0.3490; neighbours 7 Au at 2.80–3.07 Å, 4 La at 3.20–3.33 Å
Au ×1 at 0.0000 0.0000 0.5000; neighbours 8 Au at 2.76–2.94 Å, 3 La at 3.13 Å
Au ×1 at 0.6667 0.3333 0.5000; neighbours 8 Au at 2.76–2.90 Å, 3 La at 3.34 Å
Au ×6 at 0.4398 0.3362 0.1686; neighbours 7 Au at 2.80–3.16 Å, 4 La at 3.10–3.21 Å
Au ×6 at 0.2274 0.0036 0.1661; neighbours 7 Au at 2.81–3.12 Å, 4 La at 3.11–3.19 Å
Au ×6 at 0.5332 0.5964 0.2619; neighbours 8 Au at 2.82–3.12 Å, 4 La at 3.11–3.34 Å
Au ×6 at 0.1406 0.7397 0.2654; neighbours 8 Au at 2.78–3.12 Å, 4 La at 3.11–3.37 Å
Au ×2 at 0.0000 0.0000 0.2054; neighbours 7 Au at 2.76–2.91 Å, 6 La at 3.17–4.18 Å
Au ×2 at 0.6667 0.3333 0.2052; neighbours 7 Au at 2.76–2.94 Å, 3 La at 3.14 Å
Au ×3 at 0.3937 0.4895 0.0000; neighbours 8 Au at 2.76–2.94 Å, 4 La at 3.25–3.31 Å
Au ×3 at 0.2721 0.8466 0.0000; neighbours 8 Au at 2.76–2.93 Å, 4 La at 3.18–3.34 Å
Au ×3 at 0.4713 0.6968 0.5000; neighbours 6 Au at 2.79–2.90 Å, 5 La at 2.97–3.91 Å
Volume 1329.3 Å³ per formula unit, formation energy -39.10 eV per formula unit

LiV2OF7
Space group P1 (No. 1), 22 atoms in the conventional cell
Cell: a = 4.807 Å, b = 5.537 Å, c = 10.436 Å, α = 89.50 °, β = 82.93 °, γ = 85.25 °
Li ×1 at 0.3571 0.2633 0.4778; neighbours 4 F at 1.85–1.94 Å
Li ×1 at 0.3833 0.2070 0.9843; neighbours 4 F at 1.83–1.89 Å
V ×1 at 0.2606 0.7738 0.3098; neighbours 5 F at 1.73–2.09 Å, 1 O at 1.99 Å
V ×1 at 0.2151 0.6851 0.7968; neighbours 4 F at 1.71–1.93 Å, 1 O at 1.90 Å
V ×1 at 0.8258 0.2892 0.2120; neighbours 1 O at 1.65 Å, 4 F at 1.82–2.04 Å
V ×1 at 0.8198 0.2196 0.7026; neighbours 1 O at 1.68 Å, 4 F at 1.83–1.88 Å
O ×1 at 0.0016 0.0574 0.2736; neighbours 2 V at 1.65–1.99 Å
O ×1 at 0.9747 0.4411 0.7679; neighbours 2 V at 1.68–1.90 Å
F ×1 at 0.4925 0.7270 0.6816; neighbours 1 V at 1.71 Å
F ×1 at 0.4578 0.7504 0.1593; neighbours 1 V at 1.73 Å
F ×1 at 0.4239 0.5027 0.8966; neighbours 1 V at 1.78 Å, 1 Li at 1.88 Å
F ×1 at 0.4742 0.9726 0.3848; neighbours 1 V at 1.81 Å, 1 Li at 1.90 Å
F ×1 at 0.4842 0.2792 0.6376; neighbours 1 V at 1.83 Å, 1 Li at 1.85 Å
F ×1 at 0.5205 0.2076 0.1405; neighbours 1 V at 1.82 Å, 1 Li at 1.83 Å
F ×1 at 0.0046 0.5726 0.2389; neighbours 2 V at 1.89–1.94 Å
F ×1 at 0.0131 0.9106 0.6919; neighbours 2 V at 1.88–1.93 Å
F ×1 at 0.6068 0.0753 0.8397; neighbours 1 Li at 1.86 Å, 1 V at 1.87 Å
F ×1 at 0.5225 0.4632 0.3398; neighbours 1 Li at 1.94 Å, 2 V at 2.04–2.09 Å
F ×1 at 0.0918 0.6930 0.4581; neighbours 1 V at 1.73 Å
F ×1 at 0.0881 0.8698 0.9254; neighbours 1 V at 1.72 Å
F ×1 at 0.0034 0.2985 0.0482; neighbours 1 V at 1.82 Å, 1 Li at 1.89 Å
F ×1 at 0.9786 0.2410 0.5327; neighbours 1 V at 1.85 Å, 1 Li at 1.85 Å
Volume 137.4 Å³ per formula unit, formation energy -31.31 eV per formula unit

Bi2B3O9
Space group P6_3/mcm (No. 193), 28 atoms in the conventional cell
Cell: a = 6.137 Å, c = 9.083 Å
Bi ×4 at 0.6667 0.3333 0.5000; neighbours 6 O at 2.18 Å
B ×6 at 0.7701 0.7701 0.2500; neighbours 4 O at 1.40–1.54 Å
O ×6 at 0.7731 0.7731 0.7500; neighbours 2 B at 1.40 Å
O ×12 at 0.6222 0.6222 0.3864; neighbours 1 B at 1.54 Å, 2 Bi at 2.18 Å
Volume 148.1 Å³ per formula unit, formation energy -23.94 eV per formula unit


Crystal structures (±1.2 kcal/mol per atom)

### HfTiFe4
Space group P-3m1 (No. 164), 12 atoms in the conventional cell
Cell: a = 4.894 Å, c = 7.935 Å
Hf ×2 at 0.6667 0.3333 0.4318; neighbours 12 Fe at 2.86–2.92 Å, 1 Ti at 2.98 Å, 3 Hf at 3.03 Å
Ti ×2 at 0.3333 0.6667 0.9442; neighbours 12 Fe at 2.77–2.87 Å, 3 Ti at 2.96 Å, 1 Hf at 2.98 Å
Fe ×1 at 0.0000 0.0000 0.5000; neighbours 6 Fe at 2.48 Å, 6 Hf at 2.88 Å
Fe ×1 at 0.0000 0.0000 0.0000; neighbours 6 Fe at 2.42 Å, 6 Ti at 2.86 Å
Fe ×6 at 0.6624 0.8312 0.2454; neighbours 6 Fe at 2.42–2.48 Å, 3 Ti at 2.77–2.87 Å, 3 Hf at 2.86–2.92 Å
Volume 82.3 Å³ per formula unit, formation energy -36 kcal/mol

### BeY2Ir
Space group Fm-3m (No. 225), 16 atoms in the conventional cell
Cell: a = 6.812 Å
Y ×8 at 0.2500 0.7500 0.7500; neighbours 4 Ir at 2.95 Å, 4 Be at 2.95 Å, 6 Y at 3.41 Å
Be ×4 at 0.5000 0.0000 0.0000; neighbours 8 Y at 2.95 Å
Ir ×4 at 0.5000 0.0000 0.5000; neighbours 8 Y at 2.95 Å
Volume 79.0 Å³ per formula unit, formation energy -36 kcal/mol

### Li2AgAl
Space group F-43m (No. 216), 16 atoms in the conventional cell
Cell: a = 6.260 Å
Li ×4 at 0.2500 0.2500 0.2500; neighbours 4 Al at 2.71 Å, 4 Li at 2.71 Å, 6 Ag at 3.13 Å
Li ×4 at 0.0000 0.0000 0.0000; neighbours 4 Ag at 2.71 Å, 4 Li at 2.71 Å
Al ×4 at 0.5000 0.0000 0.0000; neighbours 4 Li at 2.71 Å, 4 Ag at 2.71 Å
Ag ×4 at 0.7500 0.7500 0.7500; neighbours 10 Li at 2.71–3.13 Å, 4 Al at 2.71 Å
Volume 61.3 Å³ per formula unit, formation energy -18 kcal/mol

### HoAg2Cd
Space group Fm-3m (No. 225), 16 atoms in the conventional cell
Cell: a = 6.867 Å
Ho ×4 at 0.5000 0.5000 0.5000; neighbours 8 Ag at 2.97 Å, 6 Cd at 3.43 Å
Cd ×4 at 0.0000 0.5000 0.5000; neighbours 8 Ag at 2.97 Å, 6 Ho at 3.43 Å
Ag ×8 at 0.2500 0.7500 0.7500; neighbours 4 Cd at 2.97 Å, 4 Ho at 2.97 Å, 6 Ag at 3.43 Å
Volume 81.0 Å³ per formula unit, formation energy -27 kcal/mol

### Sm2Fe17
Space group R-3m (No. 166), 57 atoms in the conventional cell
Cell: a = 8.525 Å, c = 12.449 Å
Sm ×6 at 0.3333 0.6667 0.3260; neighbours 19 Fe at 3.04–3.28 Å, 4 Sm at 3.97–4.93 Å
Fe ×9 at 0.8333 0.1667 0.1667; neighbours 10 Fe at 2.44–2.61 Å, 2 Sm at 3.28 Å
Fe ×18 at 0.9583 0.6250 0.3333; neighbours 10 Fe at 2.44–2.76 Å, 2 Sm at 3.04 Å
Fe ×18 at 0.1659 0.8341 0.1774; neighbours 9 Fe at 2.46–2.65 Å, 3 Sm at 3.09–3.25 Å
Fe ×6 at 0.3333 0.6667 0.5705; neighbours 13 Fe at 2.39–2.76 Å, 1 Sm at 3.04 Å
Volume 261.2 Å³ per formula unit, formation energy 12 kcal/mol

### Na9Ca8Ta4P9S9O72
Space group P1 (No. 1), 111 atoms in the conventional cell
Cell: a = 8.823 Å, b = 8.867 Å, c = 22.832 Å, α = 91.45 °, β = 90.32 °, γ = 119.66 °
Na: neighbours 5 to 9 O at 2.20–3.05 Å
Ca: neighbours 6 to 7 O at 2.21–2.72 Å
Ta: neighbours 6 O at 1.87–2.14 Å
P: neighbours 4 O at 1.48–1.62 Å
S: neighbours 4 O at 1.44–1.52 Å
O: neighbours 0 to 1 S at 1.44–1.52 Å, 0 to 2 Ca at 2.21–2.72 Å, 0 to 3 Na at 2.20–3.05 Å, 0 to 1 P at 1.48–1.62 Å, 0 to 1 Ta at 1.87–2.14 Å
Volume 1551.3 Å³ per formula unit, formation energy -6450 kcal/mol